CaO with oxides of the 4d metals (computed, ±5 kcal/mol)

element  reaction                   energy per formula unit of product (kcal/mol)
Zr       2 ZrO2 + 3 CaO = Ca3Zr2O7  2
Mo       2 MoO2 + 3 CaO = Ca3Mo2O7  -2
Ru       2 RuO2 + 3 CaO = Ca3Ru2O7  -5


MoO2 with oxides of the 3d metals

element  reaction                   reaction energy per formula unit formed (kcal/mol)  change in volume (%)
Mn       2 MnO + 3 MoO2 ⟶ Mn2Mo3O8  -19                                                 5.2
Co       2 CoO + 3 MoO2 ⟶ Co2Mo3O8  -18                                                 -2.3
Ni       2 NiO + 3 MoO2 ⟶ Ni2Mo3O8  -4                                                  4.6
Zn       2 ZnO + 3 MoO2 ⟶ Zn2Mo3O8  8                                                   1.9


Sb2O3 with oxides of the 3d metals (±11 kJ/mol)

{"element": "Mn", "reaction": "MnO + Sb2O3 = MnSb2O4", "energy per formula unit of product (kJ/mol)": "-25"}
{"element": "Co", "reaction": "CoO + Sb2O3 = CoSb2O4", "energy per formula unit of product (kJ/mol)": "-27"}
{"element": "Ni", "reaction": "NiO + Sb2O3 = NiSb2O4", "energy per formula unit of product (kJ/mol)": "-24"}
{"element": "Cu", "reaction": "CuO + Sb2O3 = CuSb2O4", "energy per formula unit of product (kJ/mol)": "-4"}
{"element": "Zn", "reaction": "ZnO + Sb2O3 = ZnSb2O4", "energy per formula unit of product (kJ/mol)": "-6"}


Ta3N5 with nitrides of the alkaline earth metals (±0.2 eV)

element: Mg, Ca, Sr
reaction: 2 Mg3N2 + Ta3N5 = 3 Mg2TaN3, 2 Ca3N2 + Ta3N5 = 3 Ca2TaN3, 2 Sr3N2 + Ta3N5 = 3 Sr2TaN3
reaction energy per formula unit formed (eV): -1.04, -1.65, -2.53
change in volume (%): 5.5, -3.1, -4.5


TeO3 with oxides of the 3d metals (±7 kcal/mol)

- Mn: reaction 3 MnO + TeO3 ⟶ Mn3TeO6, energy per formula unit of product -50 kcal/mol
- Co: reaction 3 CoO + TeO3 ⟶ Co3TeO6, energy per formula unit of product -37 kcal/mol
- Ni: reaction 3 NiO + TeO3 ⟶ Ni3TeO6, energy per formula unit of product -32 kcal/mol
- Cu: reaction 3 CuO + TeO3 ⟶ Cu3TeO6, energy per formula unit of product -23 kcal/mol
- Zn: reaction 3 ZnO + TeO3 ⟶ Zn3TeO6, energy per formula unit of product -29 kcal/mol


TeO3 with oxides of group 12 (±30 kJ/mol)

| element | reaction | reaction energy per formula unit formed (kJ/mol) |
| --- | --- | --- |
| Zn | 3 ZnO + TeO3 → Zn3TeO6 | −123 |
| Cd | 3 CdO + TeO3 → Cd3TeO6 | −183 |
| Hg | 3 HgO + TeO3 → Hg3TeO6 | −99 |